Relaxed crystal structures (computed, ±0.07 eV per atom)

SrCrHO2
Space group P4/mmm (No. 123), 5 atoms in the conventional cell
Cell: a = 3.929 Å, c = 3.528 Å
Sr ×1 at 0.0000 0.0000 0.5000
Cr ×1 at 0.5000 0.5000 0.0000
H ×1 at 0.5000 0.5000 0.5000
O ×2 at 0.5000 0.0000 0.0000
Volume 54.5 Å³ per formula unit, formation energy -10.48 eV per formula unit

---

CrUH3O6
Space group P2_1 (No. 4), 44 atoms in the conventional cell
Cell: a = 8.407 Å, b = 7.160 Å, c = 9.772 Å, β = 93.40 °
U ×2 at 0.3993 0.4931 0.8025
U ×2 at 0.8363 0.9328 0.6017
Cr ×2 at 0.3366 0.0145 0.8922
Cr ×2 at 0.9657 0.4364 0.7024
H ×2 at 0.3319 0.7593 0.5460
H ×2 at 0.2554 0.6016 0.1763
H ×2 at 0.8705 0.8047 0.8609
H ×2 at 0.3733 0.1474 0.5577
H ×2 at 0.2940 0.1183 0.5808
H ×2 at 0.9410 0.8698 0.8635
O ×2 at 0.1588 0.4494 0.6431
O ×2 at 0.0457 0.9253 0.5967
O ×2 at 0.8751 0.2405 0.6498
O ×2 at 0.3705 0.0073 0.0626
O ×2 at 0.4875 0.0017 0.3445
O ×2 at 0.8624 0.6222 0.6493
O ×2 at 0.6292 0.9319 0.6151
O ×2 at 0.3761 0.8087 0.8201
O ×2 at 0.4508 0.1804 0.8284
O ×2 at 0.1549 0.0685 0.8588
O ×2 at 0.2883 0.4787 0.9510
O ×2 at 0.9785 0.4392 0.8632
Volume 146.8 Å³ per formula unit, formation energy -16.15 eV per formula unit

* * *

Relaxed crystal structures (±0.05 eV/atom)

HfCr2
Space group P6_3/mmc (No. 194), 12 atoms in the conventional cell
Cell: a = 5.051 Å, c = 8.212 Å
Hf ×4 at 0.3333 0.6667 0.4386
Cr ×6 at 0.1691 0.3381 0.7500
Cr ×2 at 0.0000 0.0000 0.0000
Volume 45.4 Å³ per formula unit, formation energy -0.099 eV/atom

---

HfCr2
Space group Fd-3m (No. 227), 24 atoms in the conventional cell, origin choice 2
Cell: a = 7.129 Å
Hf ×8 at 0.1250 0.1250 0.1250
Cr ×16 at 0.2500 0.5000 0.2500
Volume 45.3 Å³ per formula unit, formation energy -0.118 eV/atom

---

HfCr2
Space group P6_3/mmc (No. 194), 24 atoms in the conventional cell
Cell: a = 5.045 Å, c = 16.449 Å
Hf ×4 at 0.0000 0.0000 0.0942
Hf ×4 at 0.3333 0.6667 0.8437
Cr ×6 at 0.5000 0.0000 0.0000
Cr ×4 at 0.3333 0.6667 0.1238
Cr ×6 at 0.1643 0.3287 0.2500
Volume 45.3 Å³ per formula unit, formation energy -0.110 eV/atom

---

KLaCrHfO6
Space group P1 (No. 1), 10 atoms in the conventional cell
Cell: a = 5.537 Å, b = 5.548 Å, c = 5.561 Å, α = 91.21 °, β = 119.19 °, γ = 119.18 °
K ×1 at 0.4998 0.2501 0.7495
La ×1 at 0.4960 0.7480 0.2464
Hf ×1 at 0.9996 0.5036 0.4946
Cr ×1 at 0.0009 0.0056 0.9942
O ×1 at 0.4886 0.2935 0.2719
O ×1 at 0.5117 0.7327 0.7002
O ×1 at 0.9981 0.7527 0.2366
O ×1 at 0.0092 0.2487 0.7745
O ×1 at 0.0755 0.7873 0.8118
O ×1 at 0.9205 0.1778 0.2203
Volume 122.5 Å³ per formula unit, formation energy -3.004 eV/atom